Crystal structures (computed, ±1.2 kcal/mol per atom)

TbCu
Space group Pm-3m (No. 221), 2 atoms in the conventional cell
Cell: a = 3.461 Å
Tb ×1 at 0.0000 0.0000 0.0000; neighbours 8 Cu at 3.00 Å, 6 Tb at 3.46 Å
Cu ×1 at 0.5000 0.5000 0.5000; neighbours 8 Tb at 3.00 Å
Volume 41.4 Å³ per formula unit, formation energy -10 kcal/mol

TbCu5
Space group P6/mmm (No. 191), 6 atoms in the conventional cell
Cell: a = 5.020 Å, c = 4.069 Å
Tb ×1 at 0.0000 0.0000 0.0000; neighbours 18 Cu at 2.90–3.23 Å, 2 Tb at 4.07 Å
Cu ×3 at 0.0000 0.5000 0.5000; neighbours 8 Cu at 2.50 Å, 4 Tb at 3.23 Å
Cu ×2 at 0.3333 0.6667 0.0000; neighbours 9 Cu at 2.50–2.90 Å, 3 Tb at 2.90 Å
Volume 88.8 Å³ per formula unit, formation energy -23 kcal/mol

TbCuTe2
Space group P3m1 (No. 156), 4 atoms in the conventional cell
Cell: a = 4.329 Å, c = 6.863 Å
Tb ×1 at 0.0000 0.0000 0.9892; neighbours 6 Te at 3.02–3.12 Å, 3 Cu at 3.59 Å, 6 Tb at 4.33 Å
Cu ×1 at 0.3333 0.6667 0.3639; neighbours 4 Te at 2.60 Å, 3 Tb at 3.59 Å
Te ×1 at 0.3333 0.6667 0.7432; neighbours 1 Cu at 2.60 Å, 3 Tb at 3.02 Å
Te ×1 at 0.6667 0.3333 0.2617; neighbours 3 Cu at 2.60 Å, 3 Tb at 3.12 Å
Volume 111.4 Å³ per formula unit, formation energy -99 kcal/mol

Tb8Cu3Te16
Space group P1 (No. 1), 27 atoms in the conventional cell
Cell: a = 8.117 Å, b = 9.708 Å, c = 9.727 Å, α = 101.87 °, β = 90.02 °, γ = 90.07 °
Tb ×1 at 0.4371 0.0011 0.2452; neighbours 8 Te at 3.04–3.35 Å, 2 Cu at 3.16–3.75 Å, 3 Tb at 4.30–4.84 Å
Tb ×1 at 0.0580 0.2525 0.4944; neighbours 8 Te at 3.04–3.26 Å, 1 Cu at 3.33 Å, 3 Tb at 4.35–4.85 Å
Tb ×1 at 0.4440 0.5052 0.7463; neighbours 8 Te at 3.03–3.27 Å, 1 Cu at 3.32 Å, 4 Tb at 4.36–4.85 Å
Tb ×1 at 0.9458 0.2415 0.0025; neighbours 8 Te at 3.06–3.25 Å, 1 Cu at 3.13 Å, 4 Tb at 4.37–4.85 Å
Tb ×1 at 0.0611 0.7577 0.9935; neighbours 8 Te at 3.07–3.36 Å, 2 Cu at 3.14–3.18 Å, 4 Tb at 4.30–4.83 Å
Tb ×1 at 0.5569 0.4960 0.2552; neighbours 8 Te at 3.07–3.28 Å, 2 Cu at 3.32–3.94 Å, 3 Tb at 4.38–4.85 Å
Tb ×1 at 0.9385 0.7509 0.5062; neighbours 8 Te at 3.04–3.36 Å, 2 Cu at 3.18–3.79 Å, 3 Tb at 4.36–4.83 Å
Tb ×1 at 0.5544 0.9973 0.7564; neighbours 8 Te at 3.05–3.27 Å, 1 Cu at 3.13 Å, 4 Tb at 4.36–4.84 Å
Cu ×1 at 0.7004 0.0825 0.4877; neighbours 4 Te at 2.58–2.67 Å, 4 Tb at 3.13–3.79 Å
Cu ×1 at 0.8036 0.5079 0.9090; neighbours 4 Te at 2.57–2.69 Å, 4 Tb at 3.13–3.94 Å
Cu ×1 at 0.2043 0.6711 0.2633; neighbours 4 Te at 2.58–2.68 Å, 4 Tb at 3.14–3.75 Å
Te ×1 at 0.7513 0.2138 0.2841; neighbours 1 Cu at 2.60 Å, 2 Te at 3.05–3.07 Å, 4 Tb at 3.19–3.25 Å
Te ×1 at 0.4069 0.1871 0.5744; neighbours 1 Cu at 2.66 Å, 4 Tb at 3.04–3.35 Å
Te ×1 at 0.9109 0.0644 0.6822; neighbours 1 Cu at 2.58 Å, 4 Tb at 3.08–3.25 Å
Te ×1 at 0.7518 0.4669 0.5331; neighbours 2 Te at 3.07 Å, 4 Tb at 3.19–3.22 Å
Te ×1 at 0.2508 0.0376 0.9616; neighbours 2 Te at 3.04 Å, 4 Tb at 3.15–3.23 Å
Te ×1 at 0.5899 0.3197 0.9377; neighbours 1 Cu at 2.57 Å, 4 Tb at 3.08–3.27 Å
Te ×1 at 0.0971 0.4243 0.8131; neighbours 1 Cu at 2.63 Å, 4 Tb at 3.03–3.36 Å
Te ×1 at 0.2522 0.2821 0.2130; neighbours 2 Te at 3.04–3.09 Å, 4 Tb at 3.19–3.22 Å
Te ×1 at 0.7474 0.7161 0.7862; neighbours 1 Cu at 2.59 Å, 2 Te at 3.05–3.08 Å, 4 Tb at 3.17–3.22 Å
Te ×1 at 0.4142 0.6856 0.0683; neighbours 1 Cu at 2.58 Å, 4 Tb at 3.07–3.27 Å
Te ×1 at 0.9100 0.5619 0.1765; neighbours 2 Cu at 2.68 Å, 4 Tb at 3.07–3.36 Å
Te ×1 at 0.7485 0.9630 0.0370; neighbours 2 Te at 3.05 Å, 4 Tb at 3.20–3.23 Å
Te ×1 at 0.2495 0.5354 0.4641; neighbours 1 Cu at 2.60 Å, 2 Te at 3.08 Å, 4 Tb at 3.19–3.25 Å
Te ×1 at 0.5866 0.8187 0.4373; neighbours 1 Cu at 2.67 Å, 4 Tb at 3.04–3.28 Å
Te ×1 at 0.0856 0.9312 0.3132; neighbours 1 Cu at 2.65 Å, 4 Tb at 3.04–3.26 Å
Te ×1 at 0.2481 0.7872 0.7145; neighbours 2 Te at 3.05–3.08 Å, 4 Tb at 3.17–3.24 Å
Volume 750.0 Å³ per formula unit, formation energy -788 kcal/mol

TbCuTe2
Space group P-3m1 (No. 164), 32 atoms in the conventional cell
Cell: a = 8.595 Å, c = 13.775 Å
Tb ×6 at 0.0077 0.5038 0.7627; neighbours 6 Te at 3.00–3.14 Å, 3 Cu at 3.32–3.61 Å, 6 Tb at 4.20–4.40 Å
Tb ×2 at 0.0000 0.0000 0.7476; neighbours 6 Te at 3.05–3.11 Å, 3 Cu at 3.43 Å, 6 Tb at 4.30 Å
Cu ×2 at 0.6667 0.3333 0.0728; neighbours 4 Te at 2.62–2.65 Å, 3 Tb at 3.32 Å
Cu ×6 at 0.8364 0.1636 0.4282; neighbours 4 Te at 2.60–2.67 Å, 2 Cu at 3.14 Å, 3 Tb at 3.43–3.61 Å
Te ×6 at 0.1616 0.8384 0.8840; neighbours 1 Cu at 2.62 Å, 3 Tb at 3.00–3.05 Å
Te ×6 at 0.8265 0.6529 0.6217; neighbours 3 Cu at 2.60–2.67 Å, 3 Tb at 3.11–3.14 Å
Te ×2 at 0.6667 0.3333 0.8808; neighbours 1 Cu at 2.65 Å, 3 Tb at 3.01 Å
Te ×2 at 0.3333 0.6667 0.6193; neighbours 3 Cu at 2.61 Å, 3 Tb at 3.13 Å
Volume 110.2 Å³ per formula unit, formation energy -99 kcal/mol

TbCu3Te3
Space group R-3 (No. 148), 42 atoms in the conventional cell
Cell: a = 7.390 Å, c = 20.829 Å
Tb ×6 at 0.6667 0.3333 0.6684; neighbours 6 Te at 3.05 Å, 6 Cu at 3.47–3.60 Å, 3 Tb at 4.27 Å
Cu ×18 at 0.9690 0.6561 0.7923; neighbours 4 Te at 2.58–2.70 Å, 3 Cu at 2.88–3.27 Å, 2 Tb at 3.47–3.60 Å
Te ×18 at 0.6833 0.9960 0.9186; neighbours 4 Cu at 2.58–2.70 Å, 2 Tb at 3.05 Å
Volume 164.2 Å³ per formula unit, formation energy -112 kcal/mol

Tb2CuZn
Space group P4/mmm (No. 123), 4 atoms in the conventional cell
Cell: a = 3.501 Å, c = 7.045 Å
Tb ×2 at 0.0000 0.0000 0.2431; neighbours 4 Cu at 3.01 Å, 4 Zn at 3.07 Å, 6 Tb at 3.43–3.62 Å
Zn ×1 at 0.5000 0.5000 0.5000; neighbours 8 Tb at 3.07 Å
Cu ×1 at 0.5000 0.5000 0.0000; neighbours 8 Tb at 3.01 Å
Volume 86.4 Å³ per formula unit, formation energy -26 kcal/mol

Ti2TcCu
Space group Fm-3m (No. 225), 16 atoms in the conventional cell
Cell: a = 6.153 Å
Ti ×8 at 0.7500 0.2500 0.2500; neighbours 4 Tc at 2.66 Å, 4 Cu at 2.66 Å, 6 Ti at 3.08 Å
Cu ×4 at 0.5000 0.0000 0.0000; neighbours 8 Ti at 2.66 Å, 6 Tc at 3.08 Å
Tc ×4 at 0.5000 0.5000 0.0000; neighbours 8 Ti at 2.66 Å, 6 Cu at 3.08 Å
Volume 58.2 Å³ per formula unit, formation energy -26 kcal/mol


Crystal structures (±0.03 eV per atom)

### CuTe
Space group P4/nmm (No. 129), 4 atoms in the conventional cell, origin choice 2
Cell: a = 3.791 Å, c = 6.109 Å
Cu ×2 at 0.7500 0.2500 0.5000; neighbours 4 Te at 2.60 Å, 4 Cu at 2.68 Å
Te ×2 at 0.7500 0.7500 0.7911; neighbours 4 Cu at 2.60 Å
Volume 43.9 Å³ per formula unit, formation energy −0.19 eV per formula unit

---

### CuTe2
Space group Pa-3 (No. 205), 12 atoms in the conventional cell
Cell: a = 6.562 Å
Cu ×4 at 0.0000 0.0000 0.5000; neighbours 6 Te at 2.73 Å
Te ×8 at 0.6213 0.3787 0.8787; neighbours 3 Cu at 2.73 Å, 1 Te at 2.76 Å
Volume 70.7 Å³ per formula unit, formation energy −0.22 eV per formula unit

---

### CuTe2
Space group P-3m1 (No. 164), 3 atoms in the conventional cell
Cell: a = 3.982 Å, c = 5.027 Å
Cu ×1 at 0.0000 0.0000 0.5000; neighbours 6 Te at 2.68 Å
Te ×2 at 0.3333 0.6667 0.7754; neighbours 3 Cu at 2.68 Å, 3 Te at 3.22 Å
Volume 69.0 Å³ per formula unit, formation energy −0.12 eV per formula unit

---

### Cu3Te2
Space group P4mm (No. 99), 5 atoms in the conventional cell
Cell: a = 4.012 Å, c = 5.975 Å
Cu ×2 at 0.5000 0.0000 0.9910; neighbours 4 Te at 2.59–2.70 Å, 6 Cu at 2.63–2.84 Å
Cu ×1 at 0.0000 0.0000 0.2767; neighbours 6 Te at 2.63–3.34 Å, 4 Cu at 2.63 Å
Te ×1 at 0.0000 0.0000 0.7173; neighbours 6 Cu at 2.59–3.34 Å
Te ×1 at 0.5000 0.5000 0.2939; neighbours 8 Cu at 2.70–2.84 Å
Volume 96.2 Å³ per formula unit, formation energy −0.67 eV per formula unit

---

### Cu2Te
Space group P-1 (No. 2), 6 atoms in the conventional cell
Cell: a = 4.193 Å, b = 4.293 Å, c = 7.146 Å, α = 87.37 °, β = 89.78 °, γ = 60.86 °
Cu ×2 at 0.5055 0.9798 0.8174; neighbours 7 Cu at 2.55–3.29 Å, 3 Te at 2.58 Å
Cu ×2 at 0.8360 0.3199 0.9229; neighbours 9 Cu at 2.55–3.29 Å, 4 Te at 2.65–3.03 Å
Te ×2 at 0.1731 0.6452 0.7079; neighbours 7 Cu at 2.58–3.03 Å
Volume 56.1 Å³ per formula unit, formation energy −0.44 eV per formula unit

---

### CuTe
Space group Fm-3m (No. 225), 8 atoms in the conventional cell
Cell: a = 5.428 Å
Cu ×4 at 0.5000 0.0000 0.5000; neighbours 6 Te at 2.71 Å
Te ×4 at 0.0000 0.0000 0.5000; neighbours 6 Cu at 2.71 Å
Volume 40.0 Å³ per formula unit, formation energy −0.12 eV per formula unit

---

### Cu2TlTe2
Space group I4/mmm (No. 139), 10 atoms in the conventional cell
Cell: a = 3.952 Å, c = 15.136 Å
Tl ×2 at 0.5000 0.5000 0.5000; neighbours 8 Te at 3.48 Å
Cu ×4 at 0.0000 0.5000 0.7500; neighbours 4 Te at 2.62 Å, 4 Cu at 2.79 Å
Te ×4 at 0.0000 0.0000 0.6368; neighbours 4 Cu at 2.62 Å, 4 Tl at 3.48 Å
Volume 118.2 Å³ per formula unit, formation energy −1.07 eV per formula unit

---

### CuTl4Te3
Space group P1 (No. 1), 16 atoms in the conventional cell
Cell: a = 7.389 Å, b = 8.515 Å, c = 9.071 Å, α = 114.25 °, β = 113.29 °, γ = 91.05 °
Tl ×1 at 0.7357 0.5448 0.7360; neighbours 5 Te at 3.07–3.49 Å, 2 Tl at 3.41–3.58 Å
Tl ×1 at 0.5163 0.9959 0.6912; neighbours 2 Cu at 3.07–3.09 Å, 4 Tl at 3.26–3.62 Å, 4 Te at 3.34 Å
Tl ×1 at 0.2402 0.7112 0.7128; neighbours 4 Te at 3.01–3.52 Å, 1 Tl at 3.26 Å
Tl ×1 at 0.0486 0.8099 0.3119; neighbours 5 Te at 3.02–3.51 Å, 2 Tl at 3.40–3.49 Å
Tl ×1 at 0.9405 0.1811 0.6791; neighbours 2 Cu at 2.99–3.17 Å, 4 Te at 3.20–3.44 Å, 4 Tl at 3.41–3.54 Å
Tl ×1 at 0.7992 0.3146 0.3348; neighbours 4 Te at 3.11–3.38 Å, 1 Cu at 3.34 Å, 3 Tl at 3.41–3.58 Å
Tl ×1 at 0.4976 0.9638 0.2750; neighbours 4 Te at 3.08–3.46 Å, 3 Tl at 3.41–3.62 Å
Tl ×1 at 0.3197 0.4915 0.3114; neighbours 4 Te at 3.18–3.43 Å, 1 Cu at 3.40 Å, 1 Tl at 3.40 Å
Cu ×1 at 0.9411 0.1293 0.0058; neighbours 3 Te at 2.55 Å, 4 Tl at 3.07–3.40 Å
Cu ×1 at 0.3844 0.3355 0.8778; neighbours 4 Te at 2.62–2.69 Å, 2 Tl at 2.99–3.09 Å
Te ×1 at 0.2689 0.2600 0.5311; neighbours 1 Cu at 2.69 Å, 6 Tl at 3.35–3.50 Å
Te ×1 at 0.2803 0.1224 0.9933; neighbours 2 Cu at 2.55–2.67 Å, 4 Tl at 3.18–3.30 Å
Te ×1 at 0.2179 0.6026 0.9830; neighbours 1 Cu at 2.62 Å, 6 Tl at 3.01–3.51 Å
Te ×1 at 0.7803 0.3973 0.0259; neighbours 2 Cu at 2.57–2.63 Å, 4 Tl at 3.11–3.35 Å
Te ×1 at 0.7484 0.8975 0.0318; neighbours 1 Cu at 2.55 Å, 6 Tl at 3.02–3.52 Å
Te ×1 at 0.7806 0.7425 0.4992; neighbours 8 Tl at 3.25–3.46 Å
Volume 233.4 Å³ per formula unit, formation energy −1.34 eV per formula unit